Crystal structures (calculated, ±1.2 kcal/mol per atom)

CrNi3
Space group Fm-3m (No. 225), 16 atoms in the conventional cell
Cell: a = 5.627 Å
Cr ×4 at 0.0000 0.0000 0.0000; neighbours 14 Ni at 2.44–2.81 Å
Ni ×8 at 0.7500 0.2500 0.2500; neighbours 4 Cr at 2.44 Å, 10 Ni at 2.44–2.81 Å
Ni ×4 at 0.5000 0.0000 0.0000; neighbours 8 Ni at 2.44 Å, 6 Cr at 2.81 Å
Volume 44.5 Å³ per formula unit, formation energy 10 kcal/mol

NiCr2O4
Space group I4_1/amd (No. 141), 28 atoms in the conventional cell, origin choice 2
Cell: a = 5.874 Å, c = 8.279 Å
Cr ×8 at 0.5000 0.5000 0.5000; neighbours 6 O at 1.99 Å
Ni ×4 at 0.0000 0.7500 0.6250; neighbours 4 O at 1.96 Å
O ×16 at 0.5000 0.0230 0.7393; neighbours 1 Ni at 1.96 Å, 3 Cr at 1.99 Å
Volume 71.4 Å³ per formula unit, formation energy -327 kcal/mol